# Relaxed crystal structures (computed, ±0.07 eV per atom)

### Na6Mg4Nb2P6S3O36
Space group Cc (No. 9), 228 atoms in the conventional cell
Cell: a = 15.050 Å, b = 8.697 Å, c = 21.805 Å, β = 91.06 °
Na ×4 at 0.6757 0.3307 0.7568; neighbours 8 O at 2.25–2.85 Å
Na ×4 at 0.3284 0.3764 0.4098; neighbours 8 O at 2.33–3.03 Å
Na ×4 at 0.0167 0.3161 0.4097; neighbours 7 O at 2.37–2.72 Å
Na ×4 at 0.0074 0.0102 0.5092; neighbours 6 O at 2.29–2.48 Å
Na ×4 at 0.9160 0.6007 0.1841; neighbours 5 O at 2.30–2.65 Å
Na ×4 at 0.1546 0.4424 0.8305; neighbours 7 O at 2.34–2.77 Å
Mg ×4 at 0.9951 0.9947 0.6494; neighbours 6 O at 2.00–2.11 Å
Mg ×4 at 0.5059 0.4983 0.3523; neighbours 6 O at 2.01–2.41 Å
Mg ×4 at 0.8325 0.5032 0.3123; neighbours 6 O at 1.99–2.07 Å
Mg ×4 at 0.1635 0.4987 0.9775; neighbours 6 O at 1.95–2.23 Å
Nb ×4 at 0.8253 0.4887 0.0279; neighbours 6 O at 1.87–2.11 Å
Nb ×4 at 0.1682 0.5083 0.6809; neighbours 6 O at 1.93–2.06 Å
P ×4 at 0.9983 0.7023 0.7520; neighbours 4 O at 1.49–1.63 Å
P ×4 at 0.3553 0.6375 0.7547; neighbours 4 O at 1.50–1.61 Å
P ×4 at 0.6824 0.6476 0.4113; neighbours 4 O at 1.50–1.61 Å
P ×4 at 0.1596 0.2068 0.0810; neighbours 4 O at 1.48–1.59 Å
P ×4 at 0.3141 0.6270 0.0734; neighbours 4 O at 1.48–1.59 Å
P ×4 at 0.0229 0.6472 0.0751; neighbours 4 O at 1.49–1.58 Å
S ×4 at 0.1444 0.1500 0.7511; neighbours 4 O at 1.45–1.50 Å
S ×4 at 0.8321 0.2164 0.4191; neighbours 4 O at 1.44–1.49 Å
S ×4 at 0.9748 0.6571 0.4206; neighbours 4 O at 1.44–1.49 Å
O ×4 at 0.9806 0.7991 0.6968; neighbours 1 P at 1.49 Å, 1 Mg at 2.00 Å
O ×4 at 0.6072 0.5461 0.7055; neighbours 1 S at 1.45 Å, 1 Mg at 2.11 Å, 1 Na at 2.40 Å
O ×4 at 0.9180 0.1247 0.7023; neighbours 1 P at 1.50 Å, 1 Mg at 2.00 Å, 1 Na at 2.42 Å
O ×4 at 0.0222 0.2047 0.3097; neighbours 1 P at 1.53 Å, 1 Mg at 2.04 Å, 2 Na at 2.39–2.62 Å
O ×4 at 0.3896 0.4289 0.3149; neighbours 1 P at 1.52 Å, 1 Mg at 2.01 Å, 1 Na at 2.33 Å
O ×4 at 0.0946 0.8539 0.3083; neighbours 1 S at 1.47 Å, 1 Mg at 2.08 Å, 1 Na at 2.77 Å
O ×4 at 0.8456 0.3160 0.3671; neighbours 1 S at 1.44 Å, 1 Mg at 2.03 Å, 1 Na at 2.72 Å
O ×4 at 0.9181 0.6205 0.3685; neighbours 1 S at 1.44 Å, 1 Mg at 2.04 Å, 1 Na at 2.76 Å
O ×4 at 0.7271 0.5922 0.3546; neighbours 1 P at 1.50 Å, 1 Mg at 2.01 Å, 1 Na at 2.35 Å
O ×4 at 0.8296 0.6886 0.9757; neighbours 1 S at 1.49 Å, 1 Nb at 2.08 Å
O ×4 at 0.7448 0.4038 0.9683; neighbours 1 P at 1.61 Å, 1 Nb at 1.91 Å, 1 Na at 3.03 Å
O ×4 at 0.9315 0.3983 0.9773; neighbours 1 S at 1.49 Å, 1 Nb at 2.11 Å
O ×4 at 0.1583 0.3146 0.0284; neighbours 1 P at 1.48 Å, 1 Mg at 1.95 Å
O ×4 at 0.2742 0.5874 0.0121; neighbours 1 P at 1.50 Å, 1 Mg at 1.97 Å, 1 Na at 2.41 Å
O ×4 at 0.0655 0.6211 0.0145; neighbours 1 P at 1.50 Å, 1 Mg at 2.00 Å, 1 Na at 2.45 Å
O ×4 at 0.1848 0.7052 0.6423; neighbours 1 P at 1.58 Å, 1 Nb at 1.93 Å, 1 Na at 2.73 Å
O ×4 at 0.0672 0.4542 0.6273; neighbours 1 P at 1.58 Å, 1 Nb at 1.96 Å, 1 Na at 2.65 Å
O ×4 at 0.2461 0.4039 0.6253; neighbours 1 P at 1.56 Å, 1 Nb at 1.93 Å
O ×4 at 0.0795 0.8892 0.5892; neighbours 1 P at 1.48 Å, 1 Mg at 2.06 Å, 1 Na at 2.29 Å
O ×4 at 0.0199 0.1894 0.5949; neighbours 1 P at 1.49 Å, 1 Mg at 2.11 Å, 1 Na at 2.44 Å
O ×4 at 0.4010 0.4470 0.5858; neighbours 1 P at 1.48 Å, 1 Mg at 2.01 Å, 1 Na at 2.40 Å
O ×4 at 0.9092 0.1129 0.4261; neighbours 1 S at 1.47 Å, 1 Mg at 2.41 Å, 3 Na at 2.41–2.48 Å
O ×4 at 0.9858 0.8236 0.4257; neighbours 1 S at 1.46 Å, 1 Mg at 2.23 Å, 2 Na at 2.43–2.46 Å
O ×4 at 0.5914 0.5778 0.4206; neighbours 1 P at 1.51 Å, 1 Mg at 2.07 Å, 2 Na at 2.37–2.40 Å
O ×4 at 0.9314 0.4241 0.2619; neighbours 1 P at 1.51 Å, 1 Mg at 1.99 Å, 1 Na at 2.30 Å
O ×4 at 0.8245 0.6958 0.2591; neighbours 1 P at 1.53 Å, 1 Mg at 2.04 Å, 2 Na at 2.25–2.31 Å
O ×4 at 0.7380 0.3842 0.2606; neighbours 1 S at 1.45 Å, 1 Mg at 2.07 Å, 1 Na at 2.65 Å
O ×4 at 0.7423 0.5937 0.0752; neighbours 1 P at 1.59 Å, 1 Nb at 1.87 Å
O ×4 at 0.8251 0.3087 0.0758; neighbours 1 P at 1.59 Å, 1 Nb at 1.88 Å
O ×4 at 0.9252 0.5797 0.0743; neighbours 1 P at 1.58 Å, 1 Nb at 1.96 Å, 1 Na at 2.41 Å
O ×4 at 0.2503 0.3738 0.9125; neighbours 1 S at 1.47 Å, 1 Mg at 2.23 Å, 2 Na at 2.35–2.47 Å
O ×4 at 0.1769 0.6762 0.9112; neighbours 1 P at 1.53 Å, 1 Mg at 2.13 Å, 3 Na at 2.33–2.70 Å
O ×4 at 0.0606 0.4219 0.9147; neighbours 1 S at 1.47 Å, 1 Mg at 2.15 Å, 2 Na at 2.34–2.37 Å
O ×4 at 0.0904 0.6086 0.7398; neighbours 1 P at 1.63 Å, 1 Nb at 1.96 Å, 2 Na at 2.34–2.62 Å
O ×4 at 0.1375 0.3139 0.7297; neighbours 1 S at 1.50 Å, 1 Nb at 2.06 Å, 1 Na at 2.48 Å
O ×4 at 0.2648 0.5449 0.7388; neighbours 1 P at 1.61 Å, 1 Nb at 1.94 Å, 2 Na at 2.77–2.85 Å
Volume 713.4 Å³ per formula unit, formation energy -143.47 eV per formula unit

### BiI3
Space group Cm (No. 8), 8 atoms in the conventional cell
Cell: a = 7.377 Å, b = 12.574 Å, c = 4.330 Å, β = 123.71 °
Bi ×2 at 0.5202 0.5000 0.0658; neighbours 6 I at 2.89–3.32 Å
I ×2 at 0.4877 0.0000 0.4324; neighbours 2 Bi at 2.89–3.32 Å
I ×4 at 0.4961 0.3250 0.5014; neighbours 2 Bi at 2.97–3.22 Å
Volume 167.1 Å³ per formula unit, formation energy -1.39 eV per formula unit

### CrO3F3
Space group P1 (No. 1), 7 atoms in the conventional cell
Cell: a = 4.159 Å, b = 5.114 Å, c = 5.782 Å, α = 83.41 °, β = 77.89 °, γ = 67.23 °
Cr ×1 at 0.0464 0.9948 0.8455; neighbours 1 O at 1.55 Å, 3 F at 1.72 Å
O ×1 at 0.1770 0.5366 0.4128; neighbours 1 O at 1.21 Å
O ×1 at 0.4801 0.4522 0.3093; neighbours 1 O at 1.21 Å
O ×1 at 0.9691 0.7235 0.9289; neighbours 1 Cr at 1.55 Å
F ×1 at 0.1969 0.0634 0.0802; neighbours 1 Cr at 1.73 Å
F ×1 at 0.7057 0.3046 0.7918; neighbours 1 Cr at 1.72 Å
F ×1 at 0.4247 0.9248 0.6317; neighbours 1 Cr at 1.73 Å
Volume 110.8 Å³ per formula unit, formation energy -10.34 eV per formula unit

### CaB2H2
Space group Ima2 (No. 46), 40 atoms in the conventional cell
Cell: a = 3.298 Å, b = 32.929 Å, c = 3.646 Å
Ca ×4 at 0.2500 0.3100 0.9726; neighbours 4 H at 2.10–2.22 Å, 9 B at 2.49–3.08 Å
Ca ×4 at 0.2500 0.5564 0.5264; neighbours 4 H at 2.11–2.22 Å, 9 B at 2.51–3.01 Å
B ×4 at 0.2500 0.3760 0.6374; neighbours 2 H at 1.23 Å, 2 B at 1.84 Å, 3 Ca at 2.49–2.80 Å
B ×4 at 0.2500 0.6228 0.8631; neighbours 2 H at 1.23 Å, 2 B at 1.84 Å, 3 Ca at 2.51–2.79 Å
B ×4 at 0.2500 0.4962 0.0253; neighbours 2 B at 1.67 Å, 6 Ca at 2.69–3.01 Å
B ×4 at 0.7500 0.2542 0.4783; neighbours 2 B at 1.84 Å, 6 Ca at 2.68–3.08 Å
H ×4 at 0.2500 0.3435 0.4627; neighbours 1 B at 1.25 Å, 2 Ca at 2.10–2.16 Å
H ×4 at 0.2500 0.5907 0.0385; neighbours 1 B at 1.23 Å, 2 Ca at 2.11–2.18 Å
H ×4 at 0.2500 0.4013 0.3885; neighbours 1 B at 1.23 Å, 2 Ca at 2.22 Å
H ×4 at 0.7500 0.1478 0.6130; neighbours 1 B at 1.23 Å, 2 Ca at 2.22 Å
Volume 49.5 Å³ per formula unit, formation energy -0.57 eV per formula unit

### Na2U2SiO8F2
Space group I4_1/amd (No. 141), 60 atoms in the conventional cell, origin choice 2
Cell: a = 6.933 Å, c = 18.303 Å
Na ×8 at 0.0000 0.5000 0.0000; neighbours 2 F at 2.28 Å, 4 O at 2.55 Å
U ×8 at 0.5000 0.7500 0.0487; neighbours 6 O at 1.81–2.45 Å, 1 F at 2.21 Å
Si ×4 at 0.5000 0.2500 0.1250; neighbours 4 O at 1.62 Å
O ×16 at 0.1765 0.2500 0.3171; neighbours 1 Si at 1.62 Å, 2 U at 2.27–2.45 Å
O ×16 at 0.7614 0.7500 0.0480; neighbours 1 U at 1.81 Å, 2 Na at 2.55 Å
F ×8 at 0.0000 0.7500 0.3307; neighbours 1 U at 2.21 Å, 2 Na at 2.28 Å
Volume 220.0 Å³ per formula unit, formation energy -48.07 eV per formula unit

### PuUSn6
Space group P4/mmm (No. 123), 8 atoms in the conventional cell
Cell: a = 4.600 Å, c = 9.215 Å
Pu ×1 at 0.0000 0.0000 0.0000; neighbours 12 Sn at 3.25 Å, 4 Pu at 4.60 Å, 2 U at 4.61 Å
U ×1 at 0.0000 0.0000 0.5000; neighbours 12 Sn at 3.25 Å, 4 U at 4.60 Å, 2 Pu at 4.61 Å
Sn ×1 at 0.5000 0.5000 0.0000; neighbours 8 Sn at 3.25 Å, 4 Pu at 3.25 Å
Sn ×1 at 0.5000 0.5000 0.5000; neighbours 4 U at 3.25 Å, 8 Sn at 3.26 Å
Sn ×4 at 0.5000 0.0000 0.2494; neighbours 8 Sn at 3.25 Å, 2 Pu at 3.25 Å, 2 U at 3.26 Å
Volume 195.0 Å³ per formula unit, formation energy -3.41 eV per formula unit

### CaLa2Te4
Space group I-42d (No. 122), 28 atoms in the conventional cell
Cell: a = 9.522 Å, c = 9.672 Å
Ca ×4 at 0.5000 0.0000 0.7500; neighbours 8 Te at 3.18–3.45 Å, 8 La at 4.46–4.50 Å
La ×8 at 0.7500 0.3751 0.8750; neighbours 8 Te at 3.22–3.41 Å, 4 Ca at 4.46–4.50 Å, 4 La at 4.47 Å
Te ×16 at 0.5749 0.8211 0.4486; neighbours 2 Ca at 3.18–3.45 Å, 4 La at 3.22–3.41 Å
Volume 219.2 Å³ per formula unit, formation energy -12.84 eV per formula unit

### CaNdMn4O12
Space group Cm (No. 8), 36 atoms in the conventional cell
Cell: a = 9.520 Å, b = 7.070 Å, c = 6.555 Å, β = 90.69 °
Ca ×2 at 0.9741 0.5000 0.0049; neighbours 8 O at 2.33–3.09 Å
Nd ×2 at 0.4885 0.5000 0.5298; neighbours 9 O at 2.40–2.55 Å
Mn ×4 at 0.1969 0.2547 0.2478; neighbours 5 O at 1.67–1.90 Å
Mn ×4 at 0.2312 0.2599 0.7499; neighbours 5 O at 1.73–1.89 Å
O ×4 at 0.0217 0.7545 0.2592; neighbours 1 Mn at 1.67 Å, 1 Ca at 2.49 Å, 1 Nd at 2.50 Å
O ×4 at 0.0498 0.2749 0.7468; neighbours 1 Mn at 1.73 Å, 1 Ca at 2.44 Å, 1 Nd at 2.47 Å
O ×2 at 0.1962 0.5000 0.1577; neighbours 2 Mn at 1.83 Å, 1 Ca at 2.33 Å
O ×2 at 0.7067 0.5000 0.3373; neighbours 2 Mn at 1.90 Å, 1 Nd at 2.44 Å
O ×2 at 0.7367 0.5000 0.6804; neighbours 2 Mn at 1.89 Å, 1 Nd at 2.55 Å, 1 Ca at 3.09 Å
O ×2 at 0.3002 0.5000 0.7970; neighbours 2 Mn at 1.84 Å, 1 Nd at 2.52 Å
O ×4 at 0.7700 0.6858 0.0153; neighbours 2 Mn at 1.75–1.85 Å, 1 Ca at 2.35 Å
O ×4 at 0.2794 0.3145 0.4786; neighbours 2 Mn at 1.75–1.88 Å, 1 Nd at 2.40 Å
Volume 220.6 Å³ per formula unit, formation energy -34.30 eV per formula unit